## Average K voltages between lowest structures, 0 K (computed, from a machine-learned potential, ±0.13 V)

composition without K,step,K per unit of it,voltage against K metal (V)
Fe2O5,K4Fe2O5 to K6Fe2O5,4 to 6,0.14

---

MnPO4: step MnPO4 to KMnPO4; K per unit of it 0 to 1; voltage against K metal 3.59 V.

---

- MnP2O7: step MnP2O7 to K2MnP2O7, K per unit of it 0 to 2, voltage against K metal 4.26 V
- MnP3O9: step MnP3O9 to KMnP3O9, K per unit of it 0 to 1, voltage against K metal 4.45 V
- MnVO4: step MnVO4 to KMnVO4, K per unit of it 0 to 1, voltage against K metal 3.20 V
- Mn2O3: step Mn2O3 to K2Mn2O3, K per unit of it 0 to 2, voltage against K metal 1.16 V

---

## Average K voltages between lowest structures, 0 K (±0.16 V)

composition without K: MoP2O7, MoP2O7, MoP2O8, Mo2P2O11
step: MoP2O7 to KMo2P4O14, KMo2P4O14 to KMoP2O7, MoP2O8 to KMoP2O8, Mo2P2O11 to K2Mo2P2O11
K per unit of it: 0 to 0.5, 0.5 to 1, 0 to 1, 0 to 2
voltage against K metal (V): 3.76, 3.26, 4.11, 3.88

---

## Average K voltages between lowest structures, 0 K (±0.17 V)

composition without K	step	K per unit of it	voltage against K metal (V)
Mo2P3O12	Mo2P3O12 to KMo2P3O12	0 to 1	3.82
Mo2P3O13	Mo2P3O13 to KMo2P3O13	0 to 1	4.46

---

## Average K voltages between lowest structures, 0 K (±0.13 V)

| composition without K | step | K per unit of it | voltage against K metal (V) |
| --- | --- | --- | --- |
| Mo3O10 | Mo3O10 to K2Mo3O10 | 0 to 2 | 4.31 |
| NaMnO2 | NaMnO2 to KNaMnO2 | 0 to 1 | 0.21 |